## Crystal structure (computed, ±0.03 eV per atom)

### Li7NiO4F2
Space group P1 (No. 1), 28 atoms in the conventional cell
Cell: a = 5.238 Å, b = 5.634 Å, c = 9.751 Å, α = 75.79 °, β = 86.14 °, γ = 64.96 °
Li ×1 at 0.9640 0.7129 0.2116
Li ×1 at 0.5143 0.6416 0.7509
Li ×1 at 0.4512 0.6547 0.3841
Li ×1 at 0.0969 0.1892 0.1404
Li ×1 at 0.9461 0.3602 0.4263
Li ×1 at 0.4882 0.3244 0.9713
Li ×1 at 0.9924 0.0157 0.6484
Li ×1 at 0.5238 0.6872 0.0780
Li ×1 at 0.0089 0.6893 0.5261
Li ×1 at 0.0154 0.6021 0.9076
Li ×1 at 0.4877 0.3590 0.6195
Li ×1 at 0.5994 0.1583 0.2834
Li ×1 at 0.0156 0.3605 0.7471
Li ×1 at 0.5233 0.9965 0.8614
Ni ×1 at 0.9991 0.0152 0.9398
Ni ×1 at 0.4759 0.0001 0.5057
O ×1 at 0.7298 0.7775 0.3889
O ×1 at 0.7173 0.2496 0.7985
O ×1 at 0.7956 0.8265 0.0198
O ×1 at 0.3217 0.7583 0.5651
O ×1 at 0.3139 0.7281 0.9100
O ×1 at 0.6658 0.2137 0.4673
O ×1 at 0.1852 0.2331 0.9329
O ×1 at 0.1949 0.2534 0.5918
F ×1 at 0.1741 0.3369 0.2668
F ×1 at 0.7068 0.3099 0.1226
F ×1 at 0.2571 0.8152 0.2114
F ×1 at 0.8355 0.7309 0.7233
Volume 126.3 Å³ per formula unit, formation energy -29.99 eV per formula unit